Relaxed crystal structures (calculated, ±3 kJ/mol per atom)

### KBaLaSeO6
Space group F-43m (No. 216), 40 atoms in the conventional cell
Cell: a = 8.280 Å
K ×4 at 0.0000 0.0000 0.0000
Ba ×4 at 0.5000 0.5000 0.5000
La ×4 at 0.2500 0.2500 0.2500
Se ×4 at 0.7500 0.2500 0.2500
O ×24 at 0.5325 0.2500 0.2500
Volume 141.9 Å³ per formula unit, formation energy -2219 kJ/mol

---

### KBaLaWO6
Space group Pnnn (No. 48), 40 atoms in the conventional cell, origin choice 2
Cell: a = 8.499 Å, b = 8.517 Å, c = 8.578 Å
K ×2 at 0.2500 0.2500 0.7500
K ×2 at 0.7500 0.2500 0.2500
Ba ×2 at 0.2500 0.7500 0.2500
Ba ×2 at 0.7500 0.7500 0.7500
La ×4 at 0.5000 0.5000 0.5000
W ×4 at 0.0000 0.0000 0.0000
O ×8 at 0.9797 0.9983 0.7754
O ×8 at 0.7770 0.9668 0.0076
O ×8 at 0.0329 0.7769 0.0004
Volume 155.2 Å³ per formula unit, formation energy -2794 kJ/mol

---

Relaxed crystal structures (±0.07 eV per atom)

KBaLaMnO6
Space group Amm2 (No. 38), 80 atoms in the conventional cell
Cell: a = 8.447 Å, b = 11.845 Å, c = 11.845 Å
K ×8 at 0.2528 0.2486 0.2505; neighbours 12 O at 2.90–3.22 Å
Ba ×4 at 0.7432 0.0000 0.4971; neighbours 12 O at 2.83–3.12 Å
Ba ×4 at 0.2493 0.0000 0.0004; neighbours 12 O at 2.81–3.11 Å
La ×4 at 0.5000 0.7458 0.4980; neighbours 6 O at 2.27–2.40 Å
La ×2 at 0.0000 0.0000 0.2561; neighbours 6 O at 2.31–2.38 Å
La ×2 at 0.0000 0.0000 0.7413; neighbours 6 O at 2.30–2.39 Å
Mn ×4 at 0.0000 0.2657 0.4994; neighbours 6 O at 1.75–1.93 Å
Mn ×2 at 0.5000 0.0000 0.7355; neighbours 6 O at 1.74–1.92 Å
Mn ×2 at 0.5000 0.0000 0.2619; neighbours 6 O at 1.84–1.92 Å
O ×4 at 0.0000 0.3551 0.3817; neighbours 1 Mn at 1.75 Å, 1 La at 2.39 Å, 2 K at 2.93 Å, 2 Ba at 3.06 Å
O ×4 at 0.0000 0.6446 0.6169; neighbours 1 Mn at 1.75 Å, 1 La at 2.38 Å, 2 K at 2.93 Å, 2 Ba at 3.05 Å
O ×4 at 0.5000 0.9117 0.8716; neighbours 1 Mn at 1.92 Å, 1 La at 2.39 Å, 2 Ba at 2.81 Å, 2 K at 3.19 Å
O ×4 at 0.5000 0.0902 0.1271; neighbours 1 Mn at 1.92 Å, 1 La at 2.40 Å, 2 Ba at 2.81 Å, 2 K at 3.17 Å
O ×8 at 0.7732 0.2629 0.4998; neighbours 1 Mn at 1.92 Å, 1 La at 2.31 Å, 2 Ba at 2.82–3.12 Å, 2 K at 2.97–2.98 Å
O ×4 at 0.7276 0.0000 0.7384; neighbours 1 Mn at 1.92 Å, 1 La at 2.30 Å, 2 Ba at 2.86–3.11 Å, 2 K at 2.99 Å
O ×4 at 0.7268 0.0000 0.2588; neighbours 1 Mn at 1.92 Å, 1 La at 2.31 Å, 2 Ba at 2.83–3.07 Å, 2 K at 2.95 Å
O ×4 at 0.0000 0.1297 0.5876; neighbours 1 Mn at 1.92 Å, 1 La at 2.38 Å, 2 Ba at 2.87 Å, 2 K at 3.22 Å
O ×4 at 0.0000 0.8703 0.4093; neighbours 1 Mn at 1.93 Å, 1 La at 2.38 Å, 2 Ba at 2.85 Å, 2 K at 3.18 Å
O ×4 at 0.5000 0.1173 0.6473; neighbours 1 Mn at 1.74 Å, 1 La at 2.40 Å, 2 K at 2.90 Å, 2 Ba at 3.05 Å
O ×4 at 0.5000 0.8871 0.3683; neighbours 1 Mn at 1.84 Å, 1 La at 2.27 Å, 2 Ba at 2.89 Å, 2 K at 2.98 Å
Volume 148.2 Å³ per formula unit, formation energy -22.47 eV per formula unit

---

Ca2SnS4
Space group Pbam (No. 55), 14 atoms in the conventional cell
Cell: a = 7.044 Å, b = 11.316 Å, c = 3.923 Å
Ca ×4 at 0.9067 0.1841 0.0000; neighbours 7 S at 2.80–3.15 Å
Sn ×2 at 0.5000 0.0000 0.5000; neighbours 6 S at 2.46–2.63 Å
S ×4 at 0.8748 0.7031 0.5000; neighbours 1 Sn at 2.46 Å, 4 Ca at 2.80 Å
S ×4 at 0.2656 0.0516 0.0000; neighbours 2 Sn at 2.63 Å, 3 Ca at 2.93–3.15 Å
Volume 156.3 Å³ per formula unit, formation energy -11.25 eV per formula unit

---

Cu3Ga3Te4Se2
Space group Cc (No. 9), 48 atoms in the conventional cell
Cell: a = 20.264 Å, b = 8.307 Å, c = 7.134 Å, β = 90.59 °
Ga ×4 at 0.8364 0.6337 0.3491; neighbours 1 Se at 2.45 Å, 3 Te at 2.61 Å
Ga ×4 at 0.6681 0.8745 0.1666; neighbours 4 Te at 2.58–2.60 Å
Ga ×4 at 0.9976 0.8817 0.4953; neighbours 3 Se at 2.44–2.46 Å, 1 Te at 2.61 Å
Cu ×4 at 0.5043 0.1415 0.0154; neighbours 1 Se at 2.42 Å, 3 Te at 2.56 Å
Cu ×4 at 0.8387 0.8864 0.8203; neighbours 2 Se at 2.44 Å, 2 Te at 2.58–2.60 Å
Cu ×4 at 0.6577 0.6221 0.6734; neighbours 1 Se at 2.41 Å, 3 Te at 2.55 Å
Te ×4 at 0.7118 0.8673 0.8270; neighbours 2 Cu at 2.55–2.58 Å, 2 Ga at 2.58 Å
Te ×4 at 0.7075 0.6215 0.3455; neighbours 2 Cu at 2.56 Å, 2 Ga at 2.58–2.61 Å
Te ×4 at 0.8779 0.6337 0.0042; neighbours 2 Cu at 2.56–2.60 Å, 2 Ga at 2.61 Å
Te ×4 at 0.5399 0.1247 0.6708; neighbours 2 Cu at 2.57 Å, 2 Ga at 2.60–2.61 Å
Se ×4 at 0.8773 0.8808 0.4981; neighbours 2 Cu at 2.44 Å, 2 Ga at 2.44 Å
Se ×4 at 0.5387 0.3854 0.1733; neighbours 2 Cu at 2.41 Å, 2 Ga at 2.45 Å
Volume 300.2 Å³ per formula unit, formation energy -5.54 eV per formula unit

---

CaPuRh2
Space group Fm-3m (No. 225), 16 atoms in the conventional cell
Cell: a = 6.780 Å
Ca ×4 at 0.0000 0.0000 0.5000; neighbours 8 Rh at 2.94 Å, 6 Pu at 3.39 Å
Pu ×4 at 0.5000 0.5000 0.0000; neighbours 8 Rh at 2.94 Å, 6 Ca at 3.39 Å
Rh ×8 at 0.7500 0.7500 0.2500; neighbours 4 Ca at 2.94 Å, 4 Pu at 2.94 Å, 6 Rh at 3.39 Å
Volume 77.9 Å³ per formula unit, formation energy -1.60 eV per formula unit

---

CoYO3
Space group Pnma (No. 62), 20 atoms in the conventional cell
Cell: a = 5.412 Å, b = 7.329 Å, c = 5.114 Å
Y ×4 at 0.9288 0.7500 0.5187; neighbours 9 O at 2.21–3.01 Å
Co ×4 at 0.0000 0.0000 0.0000; neighbours 6 O at 1.91–1.94 Å
O ×8 at 0.8008 0.0493 0.3070; neighbours 2 Co at 1.94 Å, 3 Y at 2.26–2.54 Å
O ×4 at 0.0273 0.7500 0.0984; neighbours 2 Co at 1.91 Å, 3 Y at 2.21–3.01 Å
Volume 50.7 Å³ per formula unit, formation energy -13.27 eV per formula unit

---

Rb3DyCl6
Space group Fm-3m (No. 225), 40 atoms in the conventional cell
Cell: a = 11.266 Å
Rb ×8 at 0.7500 0.2500 0.2500; neighbours 12 Cl at 3.99 Å
Rb ×4 at 0.5000 0.5000 0.5000; neighbours 6 Cl at 3.02 Å
Dy ×4 at 0.0000 0.0000 0.0000; neighbours 6 Cl at 2.61 Å
Cl ×24 at 0.7317 0.0000 0.5000; neighbours 1 Dy at 2.61 Å, 5 Rb at 3.02–3.99 Å
Volume 357.4 Å³ per formula unit, formation energy -23.90 eV per formula unit

---

K2LiLa4O7 polymorphs (±9 kJ/mol)

A) P1, 262.7 Å³ per formula unit, energy above the lowest 21.6 kJ/mol; a = 6.125 Å, b = 6.428 Å, c = 7.569 Å, α = 82.9 °, β = 87.4 °, γ = 62.7 °
   K: 5 O at 2.66–3.14 Å
   Li: 3 O at 1.88–2.16 Å
   La: 5 to 6 O at 2.28–2.62 Å
   O: 0 to 1 Li at 1.88–2.16 Å, 2 to 4 La at 2.28–2.62 Å, 0 to 2 K at 2.66–3.14 Å
B) P1, 264.3 Å³ per formula unit, energy above the lowest 0.0 kJ/mol; a = 6.028 Å, b = 6.565 Å, c = 7.428 Å, α = 90.5 °, β = 91.9 °, γ = 115.8 °
   K: 5 O at 2.67–3.40 Å
   Li: 3 O at 1.91–1.97 Å
   La: 5 to 6 O at 2.31–2.54 Å
   O: 0 to 1 Li at 1.91–1.97 Å, 2 to 4 La at 2.31–2.54 Å, 0 to 2 K at 2.67–3.40 Å

---

KMg14LaO16 polymorphs (±20 kJ/mol)

A) P4/mmm, 334.2 Å³ per formula unit, relative energy 0.0 kJ/mol; a = 8.679 Å, c = 4.438 Å
   K: 6 O at 2.22–2.37 Å
   La: 6 O at 2.22–2.32 Å
   Mg: 6 O at 1.97–2.34 Å
   O: 4 to 6 Mg at 1.97–2.34 Å, 0 to 2 K at 2.22–2.37 Å, 0 to 2 La at 2.22–2.32 Å
B) Pmmm, 338.2 Å³ per formula unit, relative energy 88.2 kJ/mol; a = 4.424 Å, b = 8.622 Å, c = 8.866 Å
   K: 6 O at 2.21–2.39 Å
   La: 6 O at 2.20–2.35 Å
   Mg: 6 O at 1.92–2.40 Å
   O: 4 to 6 Mg at 1.92–2.40 Å, 0 to 2 K at 2.21–2.39 Å, 0 to 2 La at 2.20–2.35 Å

---

KLaC4O11 polymorphs (±7 meV/atom)

1) P-1, 287.4 Å³ per formula unit, relative energy 182 meV/atom
   K: 8 O at 2.70–3.52 Å
   La: 8 O at 2.45–2.56 Å
   C: 2 O at 1.25 Å, 1 C at 1.55 Å
   O: 0 to 1 C at 1.25 Å, 0 to 1 La at 2.45–2.56 Å, 0 to 2 K at 2.70–3.52 Å, 0 to 1 O at 1.21 Å

2) P-1, 266.4 Å³ per formula unit, relative energy 0 meV/atom
   K: 9 O at 2.68–3.17 Å
   La: 9 O at 2.48–2.80 Å
   C: 2 O at 1.16–1.26 Å, 0 to 1 C at 1.55 Å
   O: 0 to 1 C at 1.16–1.26 Å, 0 to 2 La at 2.48–2.80 Å, 0 to 1 K at 2.68–3.17 Å, 0 to 1 O at 1.20–1.33 Å

---

Relaxed crystal structures (±0.03 eV per atom)

### KLaP2Se6
Space group P2_1/c (No. 14), 40 atoms in the conventional cell
Cell: a = 12.312 Å, b = 7.798 Å, c = 11.821 Å, β = 109.73 °
K ×4 at 0.6291 0.4098 0.8743; neighbours 8 Se at 3.28–3.70 Å
La ×4 at 0.1516 0.3970 0.4051; neighbours 9 Se at 3.10–3.34 Å
P ×4 at 0.1775 0.5975 0.7470; neighbours 3 Se at 2.17–2.20 Å, 1 P at 2.22 Å
P ×4 at 0.2933 0.1154 0.2349; neighbours 3 Se at 2.15–2.18 Å, 1 P at 2.22 Å
Se ×4 at 0.7104 0.2886 0.6383; neighbours 1 P at 2.17 Å, 1 La at 3.12 Å, 2 K at 3.32–3.40 Å
Se ×4 at 0.0532 0.0250 0.3187; neighbours 1 P at 2.20 Å, 2 La at 3.14–3.18 Å
Se ×4 at 0.6238 0.7072 0.0824; neighbours 1 P at 2.17 Å, 1 La at 3.10 Å, 2 K at 3.40–3.45 Å
Se ×4 at 0.1740 0.1868 0.6369; neighbours 1 P at 2.18 Å, 2 La at 3.12–3.34 Å, 1 K at 3.28 Å
Se ×4 at 0.9096 0.3088 0.4360; neighbours 1 P at 2.19 Å, 2 La at 3.20–3.21 Å, 1 K at 3.70 Å
Se ×4 at 0.6060 0.5153 0.3679; neighbours 1 P at 2.15 Å, 2 K at 3.33–3.36 Å, 1 La at 3.34 Å
Volume 267.1 Å³ per formula unit, formation energy -10.00 eV per formula unit

---

### K3LaP2Se8
Space group P2_1/c (No. 14), 56 atoms in the conventional cell
Cell: a = 9.467 Å, b = 17.526 Å, c = 9.951 Å, β = 90.42 °
K ×4 at 0.6199 0.7940 0.8704; neighbours 9 Se at 3.30–3.90 Å
K ×4 at 0.8773 0.2846 0.1185; neighbours 8 Se at 3.38–3.82 Å
K ×4 at 0.7686 0.0316 0.0149; neighbours 9 Se at 3.25–4.08 Å
La ×4 at 0.7252 0.9857 0.4687; neighbours 9 Se at 3.03–3.51 Å
P ×4 at 0.0257 0.0985 0.2750; neighbours 4 Se at 2.16–2.23 Å
P ×4 at 0.4910 0.8962 0.2501; neighbours 4 Se at 2.16–2.21 Å
Se ×4 at 0.4620 0.8716 0.4662; neighbours 1 P at 2.21 Å, 2 La at 3.14–3.19 Å, 2 K at 3.40–3.65 Å
Se ×4 at 0.5565 0.9803 0.7542; neighbours 1 P at 2.21 Å, 2 La at 3.27–3.51 Å, 3 K at 3.39–3.86 Å
Se ×4 at 0.0385 0.9743 0.3207; neighbours 1 P at 2.23 Å, 2 La at 3.13–3.33 Å, 3 K at 3.47–4.08 Å
Se ×4 at 0.8065 0.1313 0.3185; neighbours 1 P at 2.20 Å, 1 La at 3.06 Å, 3 K at 3.39–3.51 Å
Se ×4 at 0.7176 0.8824 0.2174; neighbours 1 P at 2.18 Å, 1 La at 3.09 Å, 3 K at 3.34–3.89 Å
Se ×4 at 0.3684 0.8182 0.1284; neighbours 1 P at 2.16 Å, 5 K at 3.26–3.90 Å
Se ×4 at 0.0716 0.1256 0.0678; neighbours 1 P at 2.16 Å, 4 K at 3.25–3.38 Å
Se ×4 at 0.8329 0.8381 0.5895; neighbours 1 P at 2.20 Å, 1 La at 3.03 Å, 3 K at 3.54–3.76 Å
Volume 412.8 Å³ per formula unit, formation energy -15.05 eV per formula unit

---

### K2LaP2Se7
Space group P2_1/c (No. 14), 48 atoms in the conventional cell
Cell: a = 9.333 Å, b = 7.183 Å, c = 21.787 Å, β = 107.83 °
K ×4 at 0.7458 0.5133 0.4888; neighbours 10 Se at 3.31–4.09 Å
K ×4 at 0.6529 0.0633 0.3168; neighbours 8 Se at 3.26–3.74 Å
La ×4 at 0.1548 0.9756 0.3508; neighbours 8 Se at 3.03–3.19 Å
P ×4 at 0.9209 0.5228 0.3308; neighbours 4 Se at 2.19–2.22 Å
P ×4 at 0.4608 0.9846 0.5428; neighbours 3 Se at 2.17 Å, 1 P at 2.21 Å
Se ×4 at 0.2191 0.9503 0.5029; neighbours 1 P at 2.17 Å, 1 La at 3.19 Å, 3 K at 3.35–3.87 Å
Se ×4 at 0.9805 0.2853 0.3967; neighbours 1 P at 2.19 Å, 1 La at 3.10 Å, 3 K at 3.31–3.77 Å
Se ×4 at 0.0882 0.5884 0.2804; neighbours 1 P at 2.22 Å, 2 La at 3.14–3.16 Å, 1 K at 3.67 Å
Se ×4 at 0.2964 0.9738 0.2428; neighbours 1 P at 2.19 Å, 1 La at 3.03 Å, 2 K at 3.29–3.31 Å
Se ×4 at 0.4610 0.7679 0.3986; neighbours 1 P at 2.18 Å, 1 La at 3.11 Å, 3 K at 3.33–4.09 Å
Se ×4 at 0.4227 0.2588 0.4053; neighbours 1 P at 2.18 Å, 1 La at 3.16 Å, 3 K at 3.52–3.58 Å
Se ×4 at 0.9096 0.7631 0.3909; neighbours 1 P at 2.19 Å, 1 La at 3.09 Å, 3 K at 3.26–4.00 Å
Volume 347.6 Å³ per formula unit, formation energy -12.53 eV per formula unit

---

### K2La2Sb2S9
Space group P2_12_12 (No. 18), 30 atoms in the conventional cell
Cell: a = 11.096 Å, b = 16.642 Å, c = 4.201 Å
K ×4 at 0.2132 0.5571 0.0063; neighbours 8 S at 3.17–3.98 Å
La ×4 at 0.3837 0.7950 0.0050; neighbours 8 S at 2.89–3.01 Å
Sb ×4 at 0.0521 0.8854 0.4177; neighbours 3 S at 2.46–2.59 Å
S ×4 at 0.3486 0.6706 0.5158; neighbours 1 Sb at 2.46 Å, 2 La at 2.94–3.01 Å, 2 K at 3.17–3.23 Å
S ×4 at 0.3282 0.9120 0.5045; neighbours 1 S at 2.11 Å, 2 La at 2.93 Å, 2 K at 3.20–3.26 Å
S ×2 at 0.0000 0.0000 0.0259; neighbours 2 Sb at 2.59 Å, 2 K at 3.32 Å
S ×4 at 0.0123 0.6204 0.4992; neighbours 1 S at 2.11 Å, 2 La at 2.89–2.92 Å, 2 K at 3.22–3.26 Å
S ×4 at 0.1156 0.7875 0.0129; neighbours 1 Sb at 2.46 Å, 2 La at 2.92–2.98 Å, 1 K at 3.98 Å
Volume 387.9 Å³ per formula unit, formation energy -19.83 eV per formula unit

---

### KLaSiSe4
Space group P2_1 (No. 4), 14 atoms in the conventional cell
Cell: a = 6.778 Å, b = 6.927 Å, c = 8.914 Å, β = 108.00 °
K ×2 at 0.2693 0.9868 0.0663; neighbours 8 Se at 3.34–3.73 Å
La ×2 at 0.7693 0.4975 0.4475; neighbours 8 Se at 3.01–4.06 Å
Si ×2 at 0.2120 0.4699 0.3111; neighbours 4 Se at 2.23–2.27 Å
Se ×2 at 0.4078 0.4677 0.1503; neighbours 1 Si at 2.23 Å, 1 La at 3.01 Å, 3 K at 3.34–3.73 Å
Se ×2 at 0.9754 0.2283 0.2618; neighbours 1 Si at 2.26 Å, 2 La at 3.08–3.10 Å, 2 K at 3.39–3.46 Å
Se ×2 at 0.0112 0.7374 0.2737; neighbours 1 Si at 2.26 Å, 2 La at 3.06 Å, 2 K at 3.39–3.50 Å
Se ×2 at 0.5991 0.9345 0.4309; neighbours 1 Si at 2.27 Å, 3 La at 3.05–4.06 Å, 1 K at 3.35 Å
Volume 199.0 Å³ per formula unit, formation energy -10.37 eV per formula unit

---

### KLaTe2
Space group R-3m (No. 166), 12 atoms in the conventional cell
Cell: a = 4.646 Å, c = 24.233 Å
K ×3 at 0.0000 0.0000 0.5000; neighbours 6 Te at 3.50 Å, 6 K at 4.65 Å, 6 La at 4.85 Å
La ×3 at 0.6667 0.3333 0.3333; neighbours 6 Te at 3.22 Å, 6 La at 4.65 Å, 6 K at 4.85 Å
Te ×6 at 0.3333 0.6667 0.4069; neighbours 3 La at 3.22 Å, 3 K at 3.50 Å
Volume 151.0 Å³ per formula unit, formation energy -6.78 eV per formula unit

---

LiLa3 polymorphs (±7 meV/atom)

a) Pm-3m, 135.3 Å³ per formula unit, relative energy 0 meV/atom
   Li: 12 La at 3.63 Å
   La: 14 La at 3.63–5.13 Å, 4 Li at 3.63 Å

b) P6_3/mmc, 132.5 Å³ per formula unit, relative energy 2 meV/atom
   Li: 12 La at 3.50–3.67 Å
   La: 4 Li at 3.50–3.67 Å, 12 La at 3.53–5.04 Å